HSbO3 polymorphs (computed, ±7 meV/atom)

1) Fdd2, 68.4 Å³ per formula unit, energy above the lowest 0 meV/atom
   Sb: 6 O at 1.91–2.06 Å
   H: 1 O at 0.97 Å
   O: 1 H at 0.97 Å, 2 Sb at 2.05 Å
   O: 2 Sb at 1.91 Å
   O: 2 Sb at 1.93 Å
   O: 2 Sb at 1.91 Å

2) I4_1/amd, 68.8 Å³ per formula unit, energy above the lowest 11 meV/atom
   Sb: 6 O at 1.92–2.05 Å
   H: 1 O at 0.97 Å
   O: 2 Sb at 1.92 Å
   O: 1 H at 0.97 Å, 2 Sb at 2.05 Å

---

H2SbPF10 polymorphs (±2 kcal/mol)

1) P2_1/c, 180.6 Å³ per formula unit, energy above the lowest 0.0 kcal/mol; a = 5.614 Å, b = 10.190 Å, c = 12.857 Å, β = 100.9 °
   Sb: 6 F at 1.86–1.89 Å
   P: 1 H at 1.37 Å, 3 F at 1.49 Å
   H: 0 to 1 F at 0.94 Å, 0 to 1 P at 1.37 Å
   F: 0 to 1 Sb at 1.86–1.89 Å, 0 to 1 H at 0.94 Å, 0 to 1 P at 1.49 Å

2) P2_1/c, 201.9 Å³ per formula unit, energy above the lowest 14.4 kcal/mol; a = 5.756 Å, b = 12.731 Å, c = 11.043 Å, β = 93.6 °
   Sb: 6 F at 1.84–2.06 Å
   P: 3 F at 1.57 Å
   H: 1 F at 0.96–1.03 Å
   F: 0 to 1 Sb at 1.84–2.06 Å, 0 to 1 H at 0.96–1.03 Å, 0 to 1 P at 1.57 Å

---

Relaxed crystal structure (±1.2 kcal/mol per atom)

### MgH24Sb2O18
Space group P3 (No. 143), 270 atoms in the conventional cell
Cell: a = 15.948 Å, c = 9.739 Å
H: neighbours 1 O at 0.97–0.99 Å
O: neighbours 1 to 2 H at 0.97–0.99 Å, 0 to 1 Sb at 1.96–1.99 Å, 0 to 1 Mg at 2.02–2.08 Å
Mg: neighbours 6 O at 2.02–2.08 Å
Sb: neighbours 6 O at 1.96–1.99 Å
Volume 357.5 Å³ per formula unit, formation energy -1347 kcal/mol

---

KMgSbP2O8 polymorphs (±2 kcal/mol)

A) P1, 188.9 Å³ per formula unit, relative energy 0.0 kcal/mol; a = 4.989 Å, b = 5.180 Å, c = 8.219 Å, α = 86.9 °, β = 87.9 °, γ = 63.0 °
   K: 10 O at 2.68–3.34 Å
   Mg: 4 O at 1.88–1.95 Å
   Sb: 4 O at 2.01–2.37 Å
   P: 4 O at 1.51–1.57 Å
   O: 1 P at 1.51–1.57 Å, 0 to 1 Mg at 1.88–1.95 Å, 0 to 3 K at 2.68–3.34 Å, 0 to 1 Sb at 2.01–2.37 Å
B) R3, 183.0 Å³ per formula unit, relative energy 29.9 kcal/mol; a = 5.099 Å, c = 24.375 Å
   K: 12 O at 2.93–3.39 Å
   Mg: 4 O at 1.91–1.94 Å
   Sb: 3 O at 2.08 Å
   P: 4 O at 1.50–1.55 Å
   O: 1 P at 1.50–1.55 Å, 0 to 1 Mg at 1.91–1.94 Å, 1 to 3 K at 2.93–3.39 Å, 0 to 1 Sb at 2.08 Å
C) P1, 195.0 Å³ per formula unit, relative energy 14.5 kcal/mol; a = 4.999 Å, b = 5.133 Å, c = 8.894 Å, α = 77.6 °, β = 88.0 °, γ = 61.4 °
   K: 6 O at 2.66–2.96 Å
   Mg: 5 O at 1.90–2.22 Å
   Sb: 4 O at 2.00–2.21 Å
   P: 4 O at 1.48–1.61 Å
   O: 1 P at 1.48–1.61 Å, 0 to 1 Mg at 1.90–2.22 Å, 0 to 2 K at 2.66–2.96 Å, 0 to 1 Sb at 2.00–2.21 Å